## XEr3 in P6_3/mmc (No. 194): X = Pm, Sm, Gd, Dy, Ho, Tm and Lu (calculated, machine-learned potential, ±0.05 eV per atom)

- PmEr3: a 7.100 Å, c 5.641 Å, X–Er distance 3.49 Å, formation energy from the elements 0.02 eV per formula unit
- SmEr3: a 7.091 Å, c 5.633 Å, X–Er distance 3.49 Å, formation energy from the elements 0.01 eV per formula unit
- GdEr3: a 7.097 Å, c 5.633 Å, X–Er distance 3.49 Å, formation energy from the elements 0.06 eV per formula unit
- DyEr3: a 7.055 Å, c 5.596 Å, X–Er distance 3.46 Å, formation energy from the elements -0.01 eV per formula unit
- HoEr3: a 7.050 Å, c 5.590 Å, X–Er distance 3.46 Å, formation energy from the elements 0.00 eV per formula unit
- TmEr3: a 7.039 Å, c 5.581 Å, X–Er distance 3.45 Å, formation energy from the elements 0.00 eV per formula unit
- LuEr3: a 7.044 Å, c 5.571 Å, X–Er distance 3.45 Å, formation energy from the elements 0.02 eV per formula unit

---

## Er5E3 in P6_3/mcm (No. 193): E = Si, Ge, Sn and Pb (±0.05 eV/atom)

{"compound": "Er5Si3", "a (Å)": "8.292", "c (Å)": "6.213", "volume per formula unit (Å³)": "185.0", "E–Er distance (Å)": "2.86", "formation energy (eV/atom)": "-0.768"}
{"compound": "Er5Ge3", "a (Å)": "8.341", "c (Å)": "6.259", "volume per formula unit (Å³)": "188.6", "E–Er distance (Å)": "2.88", "formation energy (eV/atom)": "-0.906"}
{"compound": "Er5Sn3", "a (Å)": "8.794", "c (Å)": "6.400", "volume per formula unit (Å³)": "214.3", "E–Er distance (Å)": "3.03", "formation energy (eV/atom)": "-0.849"}
{"compound": "Er5Pb3", "a (Å)": "8.856", "c (Å)": "6.453", "volume per formula unit (Å³)": "219.1", "E–Er distance (Å)": "3.05", "formation energy (eV/atom)": "-0.711"}